## Crystal structures (computed, ±5 kJ/mol per atom)

Ca3Si4
Space group P6_3/m (No. 176), 42 atoms in the conventional cell
Cell: a = 8.501 Å, c = 14.840 Å
Ca ×2 at 0.0000 0.0000 0.5000; neighbours 6 Si at 3.16 Å, 8 Ca at 3.57–3.71 Å
Ca ×2 at 0.3333 0.6667 0.2500; neighbours 11 Si at 2.87–3.19 Å, 6 Ca at 4.02 Å
Ca ×12 at 0.9066 0.3282 0.4025; neighbours 9 Si at 2.93–3.37 Å, 8 Ca at 3.57–4.36 Å
Ca ×2 at 0.0000 0.0000 0.2500; neighbours 9 Si at 3.04–3.41 Å, 8 Ca at 3.71–3.97 Å
Si ×6 at 0.6745 0.0563 0.2500; neighbours 3 Si at 2.38 Å, 6 Ca at 3.04–3.24 Å
Si ×2 at 0.6667 0.3333 0.2500; neighbours 3 Si at 2.39 Å, 6 Ca at 3.06 Å
Si ×4 at 0.3333 0.6667 0.4435; neighbours 3 Si at 2.54 Å, 7 Ca at 2.87–3.37 Å
Si ×12 at 0.2628 0.3535 0.3903; neighbours 2 Si at 2.38–2.54 Å, 7 Ca at 2.93–3.41 Å
Volume 154.8 Å³ per formula unit, formation energy -308 kJ/mol

---

CaSi
Space group Cmcm (No. 63), 8 atoms in the conventional cell
Cell: a = 4.538 Å, b = 10.648 Å, c = 3.878 Å
Ca ×4 at 0.0000 0.3608 0.7500; neighbours 7 Si at 3.07–3.18 Å, 8 Ca at 3.54–3.88 Å
Si ×4 at 0.0000 0.0700 0.7500; neighbours 2 Si at 2.45 Å, 7 Ca at 3.07–3.18 Å
Volume 46.8 Å³ per formula unit, formation energy -102 kJ/mol

---

CaSi2
Space group I4_1/amd (No. 141), 12 atoms in the conventional cell, origin choice 2
Cell: a = 4.263 Å, c = 13.454 Å
Ca ×4 at 0.5000 0.2500 0.6250; neighbours 12 Si at 3.08–3.22 Å, 8 Ca at 3.98–4.26 Å
Si ×8 at 0.0000 0.7500 0.7101; neighbours 3 Si at 2.29–2.39 Å, 6 Ca at 3.08–3.22 Å
Volume 61.1 Å³ per formula unit, formation energy -93 kJ/mol